Relaxed crystal structures (calculated, ±0.05 eV/atom)

### LiSr2Ti6N2O11
Space group Cm (No. 8), 44 atoms in the conventional cell
Cell: a = 14.801 Å, b = 3.862 Å, c = 9.232 Å, β = 97.27 °
Sr ×2 at 0.9639 0.5000 0.2417; neighbours 10 O at 2.48–3.32 Å
Sr ×2 at 0.5512 0.0000 0.7736; neighbours 8 O at 2.60–3.37 Å, 3 N at 2.79–3.19 Å
Li ×2 at 0.7880 0.5000 0.0421; neighbours 4 O at 1.96–2.02 Å, 1 N at 2.01 Å
Ti ×2 at 0.8726 0.0000 0.8947; neighbours 5 O at 1.93–2.13 Å, 1 N at 1.99 Å
Ti ×2 at 0.8340 0.0000 0.5711; neighbours 5 O at 1.82–2.24 Å, 1 N at 2.01 Å
Ti ×2 at 0.7598 0.0000 0.2451; neighbours 6 O at 1.88–2.09 Å
Ti ×2 at 0.7377 0.5000 0.7606; neighbours 3 N at 1.87–1.98 Å, 3 O at 2.00–2.22 Å
Ti ×2 at 0.6654 0.5000 0.4403; neighbours 6 O at 1.78–2.30 Å
Ti ×2 at 0.6146 0.5000 0.0855; neighbours 5 O at 1.82–2.30 Å, 1 N at 1.84 Å
N ×2 at 0.7638 0.0000 0.7435; neighbours 4 Ti at 1.98–2.01 Å, 1 Sr at 3.19 Å
N ×2 at 0.6670 0.5000 0.9151; neighbours 2 Ti at 1.84–1.87 Å, 1 Li at 2.01 Å, 2 Sr at 2.79 Å
O ×2 at 0.9370 0.0000 0.7007; neighbours 2 Ti at 1.82–2.13 Å, 2 Sr at 2.60 Å
O ×2 at 0.8700 0.0000 0.3711; neighbours 2 Ti at 1.88–1.99 Å, 2 Sr at 2.74 Å
O ×2 at 0.8231 0.0000 0.0781; neighbours 2 Ti at 1.90–1.93 Å, 2 Li at 2.02 Å, 2 Sr at 3.09 Å
O ×2 at 0.8668 0.5000 0.8865; neighbours 3 Ti at 1.93–2.11 Å, 1 Li at 1.96 Å, 1 Sr at 3.04 Å
O ×2 at 0.8028 0.5000 0.5573; neighbours 4 Ti at 1.99–2.22 Å
O ×2 at 0.7388 0.5000 0.2355; neighbours 4 Ti at 1.96–2.30 Å, 1 Li at 2.01 Å, 1 Sr at 3.32 Å
O ×2 at 0.6985 0.0000 0.4327; neighbours 4 Ti at 2.00–2.24 Å
O ×2 at 0.6277 0.0000 0.1328; neighbours 3 Ti at 1.98–2.09 Å, 2 Sr at 2.74–3.37 Å
O ×2 at 0.6246 0.5000 0.6167; neighbours 2 Ti at 1.81–2.00 Å, 2 Sr at 2.72 Å
O ×2 at 0.5648 0.5000 0.3120; neighbours 2 Ti at 1.78–2.30 Å, 2 Sr at 2.48 Å
O ×2 at 0.9952 0.0000 0.0086; neighbours 2 Ti at 1.82–1.98 Å, 4 Sr at 2.97–3.09 Å
Volume 261.7 Å³ per formula unit, formation energy -2.931 eV/atom

### Li16Ta2N8O
Space group R-3 (No. 148), 81 atoms in the conventional cell
Cell: a = 5.935 Å, c = 25.283 Å
Li ×6 at 0.3333 0.6667 0.0838; neighbours 4 N at 2.14–2.29 Å
Li ×6 at 0.0000 0.0000 0.0774; neighbours 1 O at 1.96 Å, 3 N at 2.20 Å
Li ×18 at 0.0344 0.3403 0.0236; neighbours 3 N at 2.01–2.20 Å, 1 O at 2.02 Å
Li ×18 at 0.6903 0.9674 0.1418; neighbours 4 N at 2.03–2.32 Å
Ta ×6 at 0.0000 0.0000 0.2495; neighbours 4 N at 1.95 Å
N ×18 at 0.6879 0.9989 0.2245; neighbours 1 Ta at 1.95 Å, 7 Li at 2.03–2.32 Å
N ×6 at 0.0000 0.0000 0.3266; neighbours 1 Ta at 1.95 Å, 7 Li at 2.01–2.29 Å
O ×3 at 0.6667 0.3333 0.3333; neighbours 8 Li at 1.96–2.02 Å
Volume 257.1 Å³ per formula unit, formation energy -1.009 eV/atom
Same arrangement of atoms: Li16Nb2N8O

### Li6OsN4
Space group P4_2/nmc (No. 137), 22 atoms in the conventional cell, origin choice 2
Cell: a = 6.688 Å, c = 4.746 Å
Li ×4 at 0.7500 0.7500 0.3570; neighbours 4 N at 1.96–2.11 Å
Li ×8 at 0.4611 0.9611 0.2500; neighbours 4 N at 2.11–2.13 Å
Os ×2 at 0.7500 0.2500 0.2500; neighbours 4 N at 1.87 Å
N ×8 at 0.7500 0.9973 0.0797; neighbours 1 Os at 1.87 Å, 6 Li at 1.96–2.13 Å
Volume 106.1 Å³ per formula unit, formation energy -0.382 eV/atom
Same arrangement of atoms: Mn4OF6, Li6MoN4, Li6N4Se, Na6CoO4

### Li7OsN4
Space group Pa-3 (No. 205), 96 atoms in the conventional cell
Cell: a = 9.651 Å
Li ×8 at 0.3665 0.6335 0.1335; neighbours 4 N at 2.05–2.13 Å
Li ×24 at 0.3689 0.6303 0.3832; neighbours 4 N at 2.07–2.16 Å
Li ×24 at 0.3968 0.8647 0.3826; neighbours 4 N at 2.04–2.18 Å
Os ×8 at 0.1295 0.8705 0.3705; neighbours 4 N at 1.92–1.95 Å
N ×8 at 0.2441 0.7559 0.2559; neighbours 1 Os at 1.92 Å, 7 Li at 2.05–2.18 Å
N ×24 at 0.0156 0.9914 0.2552; neighbours 1 Os at 1.95 Å, 7 Li at 2.04–2.16 Å
Volume 112.4 Å³ per formula unit, formation energy -0.327 eV/atom
Same arrangement of atoms: Li7VN4, Li7IrN4, Li7TaN4, Li7NbN4

### LiOs2N3
Space group Cmc2_1 (No. 36), 24 atoms in the conventional cell
Cell: a = 9.448 Å, b = 5.764 Å, c = 4.954 Å
Li ×4 at 0.0000 0.3193 0.5055; neighbours 4 N at 2.02–2.14 Å
Os ×8 at 0.1843 0.7838 0.5227; neighbours 4 N at 1.89–2.00 Å
N ×8 at 0.6539 0.3941 0.1437; neighbours 3 Os at 1.94–2.00 Å, 1 Li at 2.02 Å
N ×4 at 0.0000 0.3338 0.0737; neighbours 2 Os at 1.89 Å, 2 Li at 2.03–2.14 Å
Volume 67.4 Å³ per formula unit, formation energy 0.496 eV/atom

### LiOsN2
Space group Pbca (No. 61), 64 atoms in the conventional cell
Cell: a = 5.529 Å, b = 11.321 Å, c = 14.013 Å
Li ×8 at 0.1012 0.0291 0.1890; neighbours 4 N at 2.02–2.18 Å
Li ×8 at 0.4069 0.3359 0.0239; neighbours 3 N at 1.91–2.07 Å
Os ×8 at 0.1183 0.9457 0.4338; neighbours 4 N at 1.87–1.99 Å, 2 Os at 2.56–2.58 Å
Os ×8 at 0.2866 0.2828 0.3129; neighbours 4 N at 1.78–1.94 Å, 1 Os at 2.56 Å
N ×8 at 0.2512 0.4532 0.3060; neighbours 2 Os at 1.93 Å, 2 Li at 2.02–2.13 Å
N ×8 at 0.2621 0.2874 0.4504; neighbours 2 Li at 1.91–2.07 Å, 2 Os at 1.92 Å
N ×8 at 0.2107 0.4809 0.0577; neighbours 2 Os at 1.87–1.99 Å, 2 Li at 2.02–2.18 Å
N ×8 at 0.0551 0.2115 0.2263; neighbours 2 Os at 1.78–1.94 Å, 1 Li at 2.14 Å
Volume 54.8 Å³ per formula unit, formation energy 0.357 eV/atom

### Li5P2N5
Space group Pnma (No. 62), 96 atoms in the conventional cell
Cell: a = 8.776 Å, b = 8.519 Å, c = 12.303 Å
Li ×4 at 0.8197 0.7500 0.2919; neighbours 3 N at 2.10–2.13 Å
Li ×4 at 0.0118 0.7500 0.3859; neighbours 4 N at 1.92–2.02 Å
Li ×8 at 0.1725 0.4782 0.5978; neighbours 3 N at 1.91–2.09 Å
Li ×8 at 0.6865 0.5574 0.1248; neighbours 3 N at 1.89–2.09 Å
Li ×4 at 0.7575 0.7500 0.7473; neighbours 6 N at 2.20–2.23 Å
Li ×4 at 0.0000 0.5000 0.0000; neighbours 6 N at 2.15–2.20 Å
Li ×4 at 0.9733 0.2500 0.8225; neighbours 3 N at 1.88–2.04 Å
Li ×4 at 0.0075 0.2500 0.4320; neighbours 3 N at 1.89–2.08 Å
P ×8 at 0.5081 0.5825 0.7076; neighbours 4 N at 1.59–1.67 Å
P ×4 at 0.8404 0.7500 0.9523; neighbours 4 N at 1.59–1.67 Å
P ×4 at 0.8361 0.2500 0.0409; neighbours 4 N at 1.59–1.67 Å
N ×8 at 0.3540 0.5934 0.6288; neighbours 2 P at 1.67 Å, 3 Li at 1.91–2.20 Å
N ×4 at 0.5092 0.7500 0.7785; neighbours 2 P at 1.67 Å, 3 Li at 1.89–2.23 Å
N ×8 at 0.5124 0.4304 0.7823; neighbours 1 P at 1.59 Å, 5 Li at 2.01–2.13 Å
N ×8 at 0.6570 0.5947 0.6232; neighbours 2 P at 1.67 Å, 3 Li at 1.89–2.20 Å
N ×4 at 0.6925 0.2500 0.9621; neighbours 1 P at 1.59 Å, 5 Li at 2.02–2.10 Å
N ×4 at 0.6877 0.7500 0.0220; neighbours 1 P at 1.59 Å, 4 Li at 1.92–2.07 Å
N ×4 at 0.9989 0.7500 0.0262; neighbours 2 P at 1.66 Å, 3 Li at 1.88–2.15 Å
Volume 115.0 Å³ per formula unit, formation energy -0.843 eV/atom

### Li7PN4
Space group P-43n (No. 218), 96 atoms in the conventional cell
Cell: a = 9.279 Å
Li ×6 at 0.5000 0.0000 0.0000; neighbours 4 N at 1.97 Å
Li ×6 at 0.7500 0.5000 0.0000; neighbours 4 N at 2.10 Å
Li ×8 at 0.7261 0.7261 0.7261; neighbours 4 N at 1.96–2.22 Å
Li ×24 at 0.7532 0.7371 0.4761; neighbours 4 N at 1.98–2.20 Å
Li ×12 at 0.7644 0.5000 0.5000; neighbours 4 N at 2.02–2.14 Å
P ×2 at 0.0000 0.0000 0.0000; neighbours 4 N at 1.67 Å
P ×6 at 0.0000 0.5000 0.2500; neighbours 4 N at 1.69 Å
N ×8 at 0.1040 0.1040 0.1040; neighbours 1 P at 1.67 Å, 7 Li at 1.96–2.20 Å
N ×24 at 0.8512 0.8872 0.6001; neighbours 1 P at 1.69 Å, 7 Li at 1.97–2.22 Å
Volume 99.9 Å³ per formula unit, formation energy -0.817 eV/atom
Same arrangement of atoms: Li7VN4, Na7MnN4